Crystal structures (computed, from a machine-learned potential, ±0.04 eV/atom)

### Pb2ClO2
Space group I4/mmm (No. 139), 10 atoms in the conventional cell
Cell: a = 3.925 Å, c = 12.028 Å
Pb ×4 at 0.0000 0.0000 0.8496; neighbours 4 O at 2.30 Å, 4 Cl at 3.31 Å
Cl ×2 at 0.0000 0.0000 0.5000; neighbours 8 Pb at 3.31 Å
O ×4 at 0.0000 0.5000 0.7500; neighbours 4 Pb at 2.30 Å
Volume 92.6 Å³ per formula unit, formation energy -1.041 eV/atom

---

### Na5Ca2Zr2P5SO24
Space group P1 (No. 1), 117 atoms in the conventional cell
Cell: a = 9.030 Å, b = 9.052 Å, c = 22.152 Å, α = 90.34 °, β = 90.28 °, γ = 119.91 °
Na: neighbours 6 to 9 O at 2.22–3.04 Å
Ca: neighbours 6 to 7 O at 2.18–2.73 Å
Zr: neighbours 6 O at 1.98–2.24 Å
P: neighbours 4 O at 1.49–1.60 Å
S: neighbours 4 O at 1.44–1.51 Å
O: neighbours 0 to 1 S at 1.44–1.51 Å, 0 to 1 Ca at 2.18–2.73 Å, 0 to 3 Na at 2.22–3.04 Å, 0 to 1 P at 1.49–1.60 Å, 0 to 1 Zr at 1.98–2.24 Å
Volume 523.2 Å³ per formula unit, formation energy -2.807 eV/atom

---

### Pu2I2O
Space group P-4m2 (No. 115), 5 atoms in the conventional cell
Cell: a = 3.925 Å, c = 9.154 Å
Pu ×2 at 0.5000 0.0000 0.1363; neighbours 2 O at 2.33 Å, 4 I at 3.29 Å
I ×2 at 0.5000 0.0000 0.6707; neighbours 4 Pu at 3.29 Å
O ×1 at 0.0000 0.0000 0.0000; neighbours 4 Pu at 2.33 Å
Volume 141.0 Å³ per formula unit, formation energy -1.995 eV/atom

---

### Sm10Sb3Se7
Space group C2/m (No. 12), 40 atoms in the conventional cell
Cell: a = 7.440 Å, b = 21.457 Å, c = 7.429 Å, β = 109.40 °
Sm ×4 at 0.7466 0.5000 0.2566; neighbours 5 Se at 2.97–3.04 Å, 1 Sb at 3.09 Å
Sm ×8 at 0.2501 0.6005 0.2515; neighbours 4 Se at 3.03–3.04 Å, 2 Sb at 3.05 Å
Sm ×8 at 0.7493 0.6978 0.2408; neighbours 4 Se at 2.98–3.04 Å, 2 Sb at 3.07 Å
Sb ×2 at 0.5000 0.0000 0.0000; neighbours 6 Sm at 3.05–3.09 Å
Sb ×4 at 0.5000 0.7019 0.5000; neighbours 6 Sm at 3.05–3.09 Å
Se ×4 at 0.0000 0.9009 0.0000; neighbours 6 Sm at 2.99–3.04 Å
Se ×4 at 0.5000 0.8994 0.5000; neighbours 6 Sm at 3.02 Å
Se ×2 at 0.5000 0.5000 0.5000; neighbours 6 Sm at 2.97–3.04 Å
Se ×4 at 0.0000 0.7003 0.0000; neighbours 6 Sm at 2.98–3.04 Å
Volume 559.3 Å³ per formula unit, formation energy -1.952 eV/atom